Relaxed crystal structure (computed, ±3 kJ/mol per atom)

### CaMo2O4
Space group P1 (No. 1), 42 atoms in the conventional cell
Cell: a = 5.854 Å, b = 5.860 Å, c = 15.523 Å, α = 98.87 °, β = 92.14 °, γ = 111.65 °
Ca ×1 at 0.3524 0.7431 0.0334
Ca ×1 at 0.0031 0.3509 0.3649
Ca ×1 at 0.0254 0.0722 0.0038
Ca ×1 at 0.6206 0.9966 0.6933
Ca ×1 at 0.3463 0.9460 0.2879
Ca ×1 at 0.9713 0.5887 0.6224
Mo ×1 at 0.4034 0.3512 0.1695
Mo ×1 at 0.8380 0.3570 0.1702
Mo ×1 at 0.0016 0.9719 0.4950
Mo ×1 at 0.8467 0.7933 0.1667
Mo ×1 at 0.6896 0.6666 0.3627
Mo ×1 at 0.4500 0.0150 0.4973
Mo ×1 at 0.6806 0.6721 0.8376
Mo ×1 at 0.4955 0.4767 0.4907
Mo ×1 at 0.1494 0.1807 0.8138
Mo ×1 at 0.3008 0.3118 0.6760
Mo ×1 at 0.1005 0.6210 0.8335
Mo ×1 at 0.6374 0.3151 0.9127
O ×1 at 0.1995 0.9685 0.1203
O ×1 at 0.0537 0.1909 0.2340
O ×1 at 0.1473 0.4283 0.0980
O ×1 at 0.7242 0.9966 0.0934
O ×1 at 0.9733 0.6673 0.2704
O ×1 at 0.8630 0.5807 0.4645
O ×1 at 0.6134 0.3075 0.2723
O ×1 at 0.6525 0.4454 0.0713
O ×1 at 0.7399 0.0300 0.4135
O ×1 at 0.6746 0.8476 0.5614
O ×1 at 0.5506 0.7120 0.2414
O ×1 at 0.3630 0.6609 0.4097
O ×1 at 0.5908 0.3280 0.5967
O ×1 at 0.5123 0.2758 0.7809
O ×1 at 0.2279 0.9504 0.5992
O ×1 at 0.2620 0.1387 0.4122
O ×1 at 0.3578 0.5040 0.9053
O ×1 at 0.3964 0.6758 0.7510
O ×1 at 0.1623 0.3582 0.5565
O ×1 at 0.9780 0.3167 0.7274
O ×1 at 0.3021 0.0035 0.9026
O ×1 at 0.9453 0.8040 0.7540
O ×1 at 0.9160 0.6568 0.9423
O ×1 at 0.8096 0.0645 0.8758
Volume 81.1 Å³ per formula unit, formation energy -1457 kJ/mol